Relaxed crystal structure (computed, ±0.03 eV/atom)

V2O5
Space group P1 (No. 1), 105 atoms in the conventional cell
Cell: a = 10.807 Å, b = 12.609 Å, c = 12.984 Å, α = 85.26 °, β = 81.83 °, γ = 74.36 °
V: neighbours 4 to 6 O at 1.57–2.70 Å, 0 to 2 V at 2.70–2.86 Å
O: neighbours 1 to 3 V at 1.57–2.70 Å, 0 to 1 O at 1.32 Å
Volume 112.3 Å³ per formula unit, formation energy -2.181 eV/atom

* * *

Average Na voltages between lowest structures, 0 K (±0.13 V)

| composition without Na | step | Na per unit of it | voltage against Na metal (V) |
| --- | --- | --- | --- |
| VO3 | VO3 to NaVO3 | 0 to 1 | 3.96 |
| VO3 | NaVO3 to Na2VO3 | 1 to 2 | 1.76 |
| VO4 | Na2VO4 to Na3VO4 | 2 to 3 | 3.28 |
| VO4 | Na3VO4 to Na4VO4 | 3 to 4 | 0.23 |
| VPO4 | VPO4 to NaV3P3O12 | 0 to 0.33 | 2.33 |
| VPO5 | VPO5 to NaVPO5 | 0 to 1 | 3.86 |